Crystal structures (calculated, ±1.5 kcal/mol per atom)

DyNi12B6
Space group R-3m (No. 166), 57 atoms in the conventional cell
Cell: a = 9.463 Å, c = 7.325 Å
Dy ×3 at 0.0000 0.0000 0.0000; neighbours 18 Ni at 3.03–3.24 Å, 6 B at 3.10 Å
Ni ×18 at 0.3698 0.0000 0.5000; neighbours 4 B at 2.03–2.06 Å, 7 Ni at 2.46–2.56 Å, 2 Dy at 3.24 Å
Ni ×18 at 0.1774 0.0887 0.6364; neighbours 3 B at 2.09 Å, 9 Ni at 2.47–2.59 Å, 1 Dy at 3.03 Å
B ×18 at 0.7087 0.8544 0.6183; neighbours 7 Ni at 2.03–2.09 Å, 1 Dy at 3.10 Å
Volume 189.4 Å³ per formula unit, formation energy -161 kcal/mol

---

PuOF
Space group F-43m (No. 216), 12 atoms in the conventional cell
Cell: a = 5.609 Å
Pu ×4 at 0.0000 0.5000 0.5000; neighbours 4 F at 2.43 Å, 4 O at 2.43 Å
O ×4 at 0.7500 0.2500 0.2500; neighbours 4 Pu at 2.43 Å
F ×4 at 0.2500 0.7500 0.7500; neighbours 4 Pu at 2.43 Å
Volume 44.1 Å³ per formula unit, formation energy -261 kcal/mol

---

CaCuGa
Space group C2/m (No. 12), 12 atoms in the conventional cell
Cell: a = 10.135 Å, b = 4.424 Å, c = 7.193 Å, β = 132.62 °
Ca ×4 at 0.5545 0.0000 0.8084; neighbours 6 Cu at 3.02–3.29 Å, 6 Ga at 3.10–3.27 Å, 4 Ca at 3.60–3.78 Å
Ga ×4 at 0.8303 0.0000 0.3953; neighbours 3 Cu at 2.53–2.66 Å, 1 Ga at 2.66 Å, 6 Ca at 3.10–3.27 Å
Cu ×4 at 0.6668 0.5000 0.2328; neighbours 3 Ga at 2.53–2.66 Å, 1 Cu at 2.70 Å, 6 Ca at 3.02–3.29 Å
Volume 59.3 Å³ per formula unit, formation energy -23 kcal/mol

---

Mg16CrAl12
Space group I-43m (No. 217), 58 atoms in the conventional cell
Cell: a = 10.436 Å
Mg ×24 at 0.9578 0.6434 0.6434; neighbours 5 Al at 2.89–3.14 Å, 7 Mg at 3.04–3.13 Å
Mg ×8 at 0.1684 0.1684 0.1684; neighbours 6 Al at 3.03 Å, 3 Mg at 3.04 Å, 1 Cr at 3.04 Å
Al ×24 at 0.2244 0.5903 0.5903; neighbours 3 Al at 2.67–2.73 Å, 7 Mg at 2.89–3.14 Å, 1 Cr at 3.17 Å
Cr ×2 at 0.0000 0.0000 0.0000; neighbours 4 Mg at 3.04 Å, 12 Al at 3.17 Å
Volume 568.3 Å³ per formula unit, formation energy 6 kcal/mol

---

LiHoAu2
Space group Fm-3m (No. 225), 16 atoms in the conventional cell
Cell: a = 6.755 Å
Li ×4 at 0.5000 0.5000 0.5000; neighbours 8 Au at 2.92 Å, 6 Ho at 3.38 Å
Ho ×4 at 0.5000 0.0000 0.5000; neighbours 8 Au at 2.92 Å, 6 Li at 3.38 Å, 12 Ho at 4.78 Å
Au ×8 at 0.2500 0.7500 0.2500; neighbours 4 Ho at 2.92 Å, 4 Li at 2.92 Å, 6 Au at 3.38 Å
Volume 77.0 Å³ per formula unit, formation energy -59 kcal/mol

---

GdPtSb
Space group F-43m (No. 216), 12 atoms in the conventional cell
Cell: a = 6.627 Å
Gd ×4 at 0.0000 0.0000 0.5000; neighbours 4 Sb at 2.87 Å, 6 Pt at 3.31 Å, 12 Gd at 4.69 Å
Sb ×4 at 0.7500 0.7500 0.2500; neighbours 4 Gd at 2.87 Å, 4 Pt at 2.87 Å
Pt ×4 at 0.0000 0.5000 0.5000; neighbours 4 Sb at 2.87 Å, 6 Gd at 3.31 Å
Volume 72.8 Å³ per formula unit, formation energy -48 kcal/mol

---

MoW3Se6S2
Space group P3m1 (No. 156), 12 atoms in the conventional cell
Cell: a = 3.243 Å, c = 34.363 Å
Mo ×1 at 0.6667 0.3333 0.2856; neighbours 6 Se at 2.51 Å
W ×1 at 0.3333 0.6667 0.0964; neighbours 6 Se at 2.52 Å
W ×1 at 0.3333 0.6667 0.4686; neighbours 6 S at 2.42 Å
W ×1 at 0.6667 0.3333 0.6523; neighbours 6 Se at 2.52 Å
Se ×1 at 0.3333 0.6667 0.3344; neighbours 3 Mo at 2.51 Å
Se ×1 at 0.3333 0.6667 0.7013; neighbours 3 W at 2.52 Å
Se ×1 at 0.6667 0.3333 0.0474; neighbours 3 W at 2.52 Å
Se ×1 at 0.6667 0.3333 0.1454; neighbours 3 W at 2.52 Å
Se ×1 at 0.3333 0.6667 0.2368; neighbours 3 Mo at 2.51 Å
Se ×1 at 0.3333 0.6667 0.6033; neighbours 3 W at 2.52 Å
S ×1 at 0.6667 0.3333 0.4239; neighbours 3 W at 2.42 Å
S ×1 at 0.6667 0.3333 0.5134; neighbours 3 W at 2.42 Å
Volume 312.9 Å³ per formula unit, formation energy -195 kcal/mol

---

U3Sb4
Space group I-43d (No. 220), 28 atoms in the conventional cell
Cell: a = 9.094 Å
U ×12 at 0.5000 0.2500 0.6250; neighbours 8 Sb at 3.11–3.19 Å, 8 U at 4.25 Å
Sb ×16 at 0.6707 0.1707 0.3293; neighbours 6 U at 3.11–3.19 Å
Volume 188.0 Å³ per formula unit, formation energy -107 kcal/mol